# Polymorphs of SnC2N2S2 (computed, from a machine-learned potential, ±7 meV/atom)

A) P-1, 135.1 Å³ per formula unit, energy above the lowest 0 meV/atom
   Sn: 2 N at 2.19–2.26 Å, 3 S at 2.82–3.36 Å
   C: 1 N at 1.17 Å, 1 S at 1.63 Å
   S: 1 C at 1.63 Å, 1 to 2 Sn at 2.82–3.36 Å
   N: 1 C at 1.17 Å, 1 Sn at 2.19–2.26 Å

B) P1, 140.3 Å³ per formula unit, energy above the lowest 209 meV/atom
   Sn: 2 C at 2.15 Å, 4 S at 2.42–3.21 Å
   C: 1 C at 1.36 Å, 1 S at 1.74 Å, 1 Sn at 2.15 Å
   S: 0 to 2 C at 1.74 Å, 2 Sn at 2.42–3.21 Å
   N: 1 N at 1.10 Å

---

# Crystal structures (±1.2 kcal/mol per atom)

Mg14SnCO16
Space group P4/mmm (No. 123), 32 atoms in the conventional cell
Cell: a = 8.516 Å, c = 4.266 Å
Mg ×2; neighbours 6 O at 2.02–2.13 Å
Mg ×4; neighbours 6 O at 2.02–2.24 Å
Mg ×4; neighbours 6 O at 2.07–2.19 Å
Mg ×4; neighbours 6 O at 2.05–2.21 Å
Sn ×1; neighbours 6 O at 2.13–2.24 Å
C ×1
O ×4; neighbours 5 Mg at 2.02–2.21 Å, 1 Sn at 2.24 Å
O ×4; neighbours 5 Mg at 2.05–2.14 Å
O ×4; neighbours 6 Mg at 2.13 Å
O ×1; neighbours 2 Sn at 2.13 Å, 4 Mg at 2.24 Å
O ×2; neighbours 6 Mg at 2.02–2.19 Å
O ×1; neighbours 4 Mg at 2.07 Å
Volume 309.4 Å³ per formula unit, formation energy -1881 kcal/mol

---

CaMgB2O5
Space group Pbca (No. 61), 216 atoms in the conventional cell
Cell: a = 5.455 Å, b = 36.130 Å, c = 11.022 Å
Ca ×8; neighbours 8 O at 2.34–3.04 Å
Ca ×8; neighbours 9 O at 2.37–3.09 Å
Ca ×8; neighbours 9 O at 2.38–2.99 Å
Mg ×8; neighbours 6 O at 2.05–2.13 Å
Mg ×8; neighbours 6 O at 2.06–2.13 Å
Mg ×8; neighbours 6 O at 2.06–2.17 Å
B ×8; neighbours 3 O at 1.36–1.41 Å
B ×8; neighbours 3 O at 1.36–1.40 Å
B ×8; neighbours 3 O at 1.36–1.40 Å
B ×8; neighbours 3 O at 1.35–1.41 Å
B ×8; neighbours 3 O at 1.35–1.42 Å
B ×8; neighbours 3 O at 1.35–1.42 Å
O ×8; neighbours 1 B at 1.36 Å, 2 Mg at 2.05–2.10 Å, 1 Ca at 2.50 Å
O ×8; neighbours 1 B at 1.36 Å, 2 Mg at 2.06–2.10 Å, 1 Ca at 2.46 Å
O ×8; neighbours 1 B at 1.36 Å, 2 Mg at 2.06 Å, 1 Ca at 2.41 Å
O ×8; neighbours 1 B at 1.36 Å, 2 Mg at 2.08–2.13 Å, 1 Ca at 2.41 Å
O ×8; neighbours 1 B at 1.36 Å, 2 Mg at 2.09–2.13 Å, 2 Ca at 2.50–2.88 Å
O ×8; neighbours 1 B at 1.36 Å, 2 Mg at 2.08–2.17 Å, 2 Ca at 2.56–2.92 Å
O ×8; neighbours 2 B at 1.41 Å, 1 Ca at 2.43 Å
O ×8; neighbours 2 B at 1.40–1.42 Å, 1 Ca at 2.46 Å
O ×8; neighbours 2 B at 1.40–1.42 Å, 1 Ca at 2.45 Å
O ×8; neighbours 1 B at 1.35 Å, 1 Mg at 2.08 Å, 2 Ca at 2.34–2.46 Å
O ×8; neighbours 1 B at 1.35 Å, 1 Mg at 2.07 Å, 2 Ca at 2.41 Å
O ×8; neighbours 1 B at 1.36 Å, 1 Mg at 2.08 Å, 2 Ca at 2.38–2.41 Å
O ×8; neighbours 1 B at 1.36 Å, 1 Mg at 2.06 Å, 3 Ca at 2.39–3.04 Å
O ×8; neighbours 1 B at 1.35 Å, 1 Mg at 2.06 Å, 3 Ca at 2.37–3.09 Å
O ×8; neighbours 1 B at 1.35 Å, 1 Mg at 2.06 Å, 3 Ca at 2.38–2.99 Å
Volume 90.5 Å³ per formula unit, formation energy -642 kcal/mol

---

MnN2O10
Space group P2_1/c (No. 14), 52 atoms in the conventional cell
Cell: a = 4.905 Å, b = 31.496 Å, c = 6.088 Å, β = 121.85 °
Mn ×4; neighbours 4 O at 1.59–1.65 Å
N ×4; neighbours 3 O at 1.23 Å
N ×4; neighbours 3 O at 1.22–1.25 Å
O ×4; neighbours 1 N at 1.24 Å
O ×4; neighbours 1 N at 1.23 Å
O ×4; neighbours 1 N at 1.23 Å
O ×4; neighbours 1 N at 1.22 Å
O ×4; neighbours 1 N at 1.25 Å
O ×4; neighbours 1 N at 1.24 Å
O ×4; neighbours 1 Mn at 1.65 Å
O ×4; neighbours 1 Mn at 1.65 Å
O ×4; neighbours 1 Mn at 1.59 Å
O ×4; neighbours 1 Mn at 1.59 Å
Volume 199.7 Å³ per formula unit, formation energy -32 kcal/mol

---

Tm4NiCd
Space group F-43m (No. 216), 96 atoms in the conventional cell
Cell: a = 13.232 Å
Tm ×16; neighbours 3 Ni at 2.74 Å, 3 Cd at 3.33 Å, 9 Tm at 3.40–3.71 Å
Tm ×24; neighbours 2 Ni at 2.74 Å, 2 Cd at 3.41 Å, 10 Tm at 3.51–3.53 Å
Tm ×24; neighbours 2 Cd at 3.18 Å, 2 Ni at 3.39 Å, 10 Tm at 3.40–3.51 Å
Cd ×16; neighbours 3 Cd at 3.02 Å, 9 Tm at 3.18–3.41 Å
Ni ×16; neighbours 9 Tm at 2.74–3.39 Å
Volume 144.8 Å³ per formula unit, formation energy -43 kcal/mol
Same arrangement of atoms: MgY4Ir, Sm4PtCd, La4PdCd, Zr4MoNi

---

CsHCO2
Space group Pbcm (No. 57), 20 atoms in the conventional cell
Cell: a = 4.752 Å, b = 9.413 Å, c = 7.863 Å
Cs ×4; neighbours 8 O at 3.10–3.21 Å
H ×4; neighbours 1 C at 1.11 Å
C ×4; neighbours 1 H at 1.11 Å, 2 O at 1.26 Å
O ×4; neighbours 1 C at 1.26 Å, 4 Cs at 3.12–3.20 Å
O ×4; neighbours 1 C at 1.26 Å, 4 Cs at 3.10–3.21 Å
Volume 87.9 Å³ per formula unit, formation energy -167 kcal/mol

---

Li4Fe3Sn3Sb2O16
Space group Cm (No. 8), 56 atoms in the conventional cell
Cell: a = 10.651 Å, b = 6.062 Å, c = 9.637 Å, β = 91.00 °
Li ×2; neighbours 4 O at 1.89–2.04 Å
Li ×2; neighbours 3 O at 1.82–2.03 Å
Li ×2; neighbours 4 O at 1.82–2.07 Å
Li ×2; neighbours 4 O at 1.91–2.18 Å
Fe ×2; neighbours 6 O at 2.03–2.16 Å
Fe ×4; neighbours 6 O at 2.00–2.26 Å
Sn ×2; neighbours 6 O at 1.97–2.14 Å
Sn ×4; neighbours 6 O at 2.00–2.12 Å
Sb ×2; neighbours 6 O at 1.91–2.14 Å
Sb ×2; neighbours 6 O at 1.94–2.07 Å
O ×2; neighbours 2 Sn at 2.12 Å, 1 Sb at 2.14 Å, 1 Li at 2.18 Å
O ×2; neighbours 1 Li at 1.96 Å, 2 Sn at 2.01 Å, 1 Fe at 2.12 Å
O ×2; neighbours 1 Li at 1.82 Å, 2 Sn at 2.00 Å, 1 Fe at 2.03 Å
O ×2; neighbours 1 Li at 1.82 Å, 1 Sn at 1.97 Å, 2 Fe at 2.02 Å
O ×2; neighbours 1 Sb at 2.07 Å, 2 Sn at 2.09 Å
O ×2; neighbours 1 Li at 1.90 Å, 1 Sb at 1.91 Å, 2 Fe at 2.18 Å
O ×2; neighbours 1 Li at 1.91 Å, 1 Sn at 1.99 Å, 2 Fe at 2.00 Å
O ×2; neighbours 1 Li at 1.89 Å, 1 Sb at 1.94 Å, 2 Fe at 2.13 Å
O ×4; neighbours 1 Sb at 1.98 Å, 1 Li at 2.07 Å, 1 Sn at 2.14 Å, 1 Fe at 2.19 Å
O ×4; neighbours 1 Li at 2.03 Å, 1 Sb at 2.05 Å, 1 Sn at 2.06 Å, 1 Fe at 2.10 Å
O ×4; neighbours 1 Sb at 2.00 Å, 1 Li at 2.04 Å, 1 Sn at 2.13 Å, 1 Fe at 2.26 Å
O ×4; neighbours 1 Sb at 2.01 Å, 1 Li at 2.03 Å, 1 Sn at 2.08 Å, 1 Fe at 2.16 Å
Volume 311.1 Å³ per formula unit, formation energy -1206 kcal/mol

---

# Polymorphs of Mg30SnCO32 (±10 kcal/mol)

A) Pm, 611.5 Å³ per formula unit, relative energy 34.1 kcal/mol; a = 8.459 Å, b = 8.511 Å, c = 8.493 Å, β = 90.4 °
   Mg: 6 O at 1.92–2.54 Å
   Sn: 6 O at 2.25–2.33 Å
   C: 2 O at 1.38–1.43 Å
   O: 5 to 6 Mg at 1.92–2.54 Å, 0 to 1 Sn at 2.25–2.33 Å, 0 to 1 C at 1.38–1.43 Å
B) P1, 608.4 Å³ per formula unit, relative energy 0.0 kcal/mol; a = 8.407 Å, b = 8.502 Å, c = 8.512 Å, α = 89.6 °, β = 89.7 °, γ = 89.7 °
   Mg: 5 to 6 O at 1.90–2.58 Å
   Sn: 6 O at 1.95–2.12 Å
   C: 1 O at 1.35 Å
   O: 0 to 1 Sn at 1.95–2.12 Å, 4 to 6 Mg at 1.90–2.58 Å, 0 to 1 C at 1.35 Å

---

# Polymorphs of SnC (±0.3 kcal/mol)

A) Fm-3m, 26.3 Å³ per formula unit, energy above the lowest 23.7 kcal/mol; a = 4.721 Å
   Sn (0.000, 0.000, 0.500): 6 C at 2.36 Å, 12 Sn at 3.34 Å
   C (0.500, 0.000, 0.500): 6 Sn at 2.36 Å
B) F-43m, 31.5 Å³ per formula unit, energy above the lowest 0.0 kcal/mol; a = 5.015 Å
   Sn (0.750, 0.250, 0.750): 4 C at 2.17 Å
   C (0.000, 0.500, 0.500): 4 Sn at 2.17 Å

---

# Polymorphs of Na2SnCPO7 (±8 kJ/mol)

1) P2_1, 156.7 Å³ per formula unit, relative energy 23.7 kJ/mol; a = 4.955 Å, b = 6.697 Å, c = 9.452 Å, β = 92.5 °
   Na: 7 O at 2.23–2.93 Å
   Sn: 6 O at 2.05–2.91 Å
   P: 4 O at 1.53 Å
   C: 3 O at 1.26–1.33 Å
   O: 0 to 1 C at 1.26–1.33 Å, 0 to 1 Sn at 2.05–2.91 Å, 1 to 3 Na at 2.23–2.93 Å, 0 to 1 P at 1.53 Å

2) P2_1/m, 162.4 Å³ per formula unit, relative energy 0.0 kJ/mol; a = 5.303 Å, b = 6.651 Å, c = 9.212 Å, β = 91.2 °
   Na: 6 O at 2.27–2.60 Å
   Sn: 6 O at 2.14–2.73 Å
   P: 4 O at 1.51–1.56 Å
   C: 3 O at 1.23–1.32 Å
   O: 0 to 1 C at 1.23–1.32 Å, 1 to 2 Na at 2.27–2.60 Å, 0 to 1 Sn at 2.14–2.73 Å, 0 to 1 P at 1.51–1.56 Å

---

# Polymorphs of SnH2C4O3 (±6 kJ/mol)

A) P2_1/c, 131.7 Å³ per formula unit, energy above the lowest 0.0 kJ/mol; a = 5.081 Å, b = 11.647 Å, c = 9.313 Å, β = 107.1 °
   Sn: 1 C at 2.19 Å, 3 O at 2.31–2.53 Å
   H: 1 O at 0.97 Å
   C: 0 to 2 O at 1.25–1.27 Å, 1 to 2 C at 1.22–1.54 Å, 0 to 1 Sn at 2.19 Å
   O: 0 to 1 C at 1.25–1.27 Å, 1 Sn at 2.31–2.53 Å, 0 to 2 H at 0.97 Å
B) P2_1/c, 127.1 Å³ per formula unit, energy above the lowest 190.9 kJ/mol; a = 4.892 Å, b = 12.244 Å, c = 9.779 Å, β = 119.7 °
   Sn: 3 C at 2.11 Å, 2 O at 2.17–2.25 Å
   H: 1 O at 0.97 Å
   C: 0 to 2 O at 1.23–1.28 Å, 1 to 2 C at 1.33–1.54 Å, 0 to 1 Sn at 2.11 Å
   O: 0 to 1 C at 1.23–1.28 Å, 0 to 1 Sn at 2.17–2.25 Å, 0 to 2 H at 0.97 Å

---

# Polymorphs of Na3SnCPO7 (±7 meV/atom)

a) P-1, 185.8 Å³ per formula unit, energy above the lowest 8 meV/atom; a = 5.368 Å, b = 7.366 Å, c = 9.437 Å, α = 86.9 °, β = 87.4 °, γ = 86.7 °
   Na: 5 O at 2.22–2.98 Å
   Sn: 5 O at 2.09–2.81 Å
   P: 4 O at 1.51–1.57 Å
   C: 3 O at 1.27–1.31 Å
   O: 0 to 1 C at 1.27–1.31 Å, 1 to 3 Na at 2.22–2.98 Å, 0 to 1 Sn at 2.09–2.81 Å, 0 to 1 P at 1.51–1.57 Å
b) P2_1, 172.2 Å³ per formula unit, energy above the lowest 0 meV/atom; a = 5.475 Å, b = 6.831 Å, c = 9.322 Å, β = 98.8 °
   Na: 5 to 6 O at 2.24–2.92 Å
   Sn: 5 O at 2.16–2.55 Å
   P: 4 O at 1.52–1.57 Å
   C: 3 O at 1.26–1.31 Å
   O: 0 to 1 C at 1.26–1.31 Å, 2 to 3 Na at 2.24–2.92 Å, 0 to 1 Sn at 2.16–2.55 Å, 0 to 1 P at 1.52–1.57 Å
c) P2_1/m, 180.8 Å³ per formula unit, energy above the lowest 12 meV/atom; a = 5.618 Å, b = 6.892 Å, c = 9.449 Å, β = 98.9 °
   Na: 4 to 5 O at 2.24–2.54 Å
   Sn: 5 O at 2.16–2.69 Å
   P: 4 O at 1.51–1.56 Å
   C: 3 O at 1.27–1.32 Å
   O: 0 to 1 C at 1.27–1.32 Å, 1 to 3 Na at 2.24–2.54 Å, 0 to 1 Sn at 2.16–2.69 Å, 0 to 1 P at 1.51–1.56 Å

---

# Polymorphs of Na4Sn2C4SO16 (±17 kJ/mol)

1) P1, 341.7 Å³ per formula unit, energy above the lowest 2.1 kJ/mol
   Na: 5 to 8 O at 2.19–3.02 Å
   Sn: 5 to 7 O at 1.97–2.92 Å
   C: 3 O at 1.22–1.34 Å
   S: 4 O at 1.46–1.49 Å
   O: 0 to 1 C at 1.22–1.34 Å, 0 to 2 Sn at 1.97–2.92 Å, 0 to 3 Na at 2.19–3.02 Å, 0 to 1 S at 1.46–1.49 Å

2) P1, 341.9 Å³ per formula unit, energy above the lowest 4.5 kJ/mol
   Na: 5 to 7 O at 2.17–3.05 Å
   Sn: 4 to 6 O at 2.00–2.92 Å
   C: 3 O at 1.22–1.34 Å
   S: 4 O at 1.47–1.49 Å
   O: 0 to 1 C at 1.22–1.34 Å, 0 to 3 Na at 2.17–3.05 Å, 0 to 2 Sn at 2.00–2.92 Å, 0 to 1 S at 1.47–1.49 Å

3) P1, 336.9 Å³ per formula unit, energy above the lowest 0.0 kJ/mol
   Na: 6 to 9 O at 2.24–3.00 Å
   Sn: 5 to 6 O at 2.01–2.88 Å
   C: 3 O at 1.24–1.33 Å
   S: 4 O at 1.47 Å
   O: 0 to 1 C at 1.24–1.33 Å, 0 to 3 Na at 2.24–3.00 Å, 0 to 1 Sn at 2.01–2.88 Å, 0 to 1 S at 1.47 Å

---

# Polymorphs of Ca3SnF6 (±1.5 kcal/mol)

a) Cmmm, 162.2 Å³ per formula unit, relative energy 0.0 kcal/mol; a = 8.518 Å, b = 10.588 Å, c = 3.597 Å
   Ca: 6 to 8 F at 2.25–2.42 Å
   Sn: 4 F at 2.63 Å
   F: 3 to 4 Ca at 2.25–2.42 Å, 0 to 1 Sn at 2.63 Å
b) P1, 197.9 Å³ per formula unit, relative energy 40.5 kcal/mol; a = 5.556 Å, b = 5.639 Å, c = 6.896 Å, α = 108.9 °, β = 90.8 °, γ = 103.5 °
   Ca: 4 to 6 F at 2.16–2.46 Å
   Sn: 1 F at 2.20 Å
   F: 2 to 3 Ca at 2.16–2.46 Å, 0 to 1 Sn at 2.20 Å
c) P-1, 178.6 Å³ per formula unit, relative energy 29.6 kcal/mol; a = 3.442 Å, b = 7.438 Å, c = 7.553 Å, α = 112.6 °, β = 90.2 °, γ = 90.0 °
   Ca: 4 to 6 F at 2.18–2.29 Å
   Sn: 2 F at 2.37 Å
   F: 2 to 3 Ca at 2.18–2.29 Å, 0 to 1 Sn at 2.37 Å

---

# Ca2ZSn, Z = Zn, Cd and Hg, space group Fm-3m (No. 225) (±0.05 eV/atom)

compound,a (Å),Z–Ca distance (Å),formation energy from the elements (eV/atom)
Ca2ZnSn,7.514,3.25,-0.514
Ca2CdSn,7.619,3.30,-0.555
Ca2HgSn,7.585,3.28,-0.697